## Crystal structures (calculated, machine-learned potential, ±0.05 eV per atom)

### Mg6HfAl
Space group Amm2 (No. 38), 16 atoms in the conventional cell
Cell: a = 4.990 Å, b = 6.046 Å, c = 11.167 Å
Hf ×2; neighbours 2 Al at 3.02 Å, 10 Mg at 3.04–3.20 Å
Mg ×4; neighbours 8 Mg at 3.02–3.12 Å, 2 Al at 3.13–3.22 Å, 2 Hf at 3.15–3.20 Å
Mg ×4; neighbours 8 Mg at 2.96–3.24 Å, 2 Hf at 3.08 Å, 2 Al at 3.09 Å
Mg ×2; neighbours 10 Mg at 3.02–3.24 Å, 2 Al at 3.03 Å
Mg ×2; neighbours 10 Mg at 3.02–3.19 Å, 2 Hf at 3.04 Å
Al ×2; neighbours 2 Hf at 3.02 Å, 10 Mg at 3.03–3.22 Å
Volume 168.4 Å³ per formula unit, formation energy 0.36 eV per formula unit

---

### Hf3Mo8Al
Space group R3m (No. 160), 36 atoms in the conventional cell
Cell: a = 5.289 Å, c = 25.871 Å
Hf ×3; neighbours 12 Mo at 3.10 Å, 4 Hf at 3.25 Å
Hf ×3; neighbours 12 Mo at 3.10–3.14 Å, 1 Al at 3.21 Å, 3 Hf at 3.25 Å
Hf ×3; neighbours 12 Mo at 3.06–3.10 Å, 3 Al at 3.23 Å, 1 Hf at 3.26 Å
Al ×3; neighbours 12 Mo at 3.08–3.10 Å, 4 Hf at 3.21–3.23 Å
Mo ×9; neighbours 6 Mo at 2.63–2.66 Å, 4 Hf at 3.06–3.11 Å, 2 Al at 3.09 Å
Mo ×9; neighbours 6 Mo at 2.62–2.65 Å, 1 Al at 3.08 Å, 5 Hf at 3.10–3.14 Å
Mo ×3; neighbours 6 Mo at 2.62 Å, 3 Hf at 3.10 Å, 3 Al at 3.10 Å
Mo ×3; neighbours 6 Mo at 2.65 Å, 6 Hf at 3.10 Å
Volume 209.0 Å³ per formula unit, formation energy -0.59 eV per formula unit

---

### HfMoAl
Space group Amm2 (No. 38), 24 atoms in the conventional cell
Cell: a = 8.694 Å, b = 5.258 Å, c = 9.154 Å
Hf ×4; neighbours 7 Al at 3.07–3.15 Å, 5 Mo at 3.09–3.12 Å, 4 Hf at 3.23–3.27 Å
Hf ×4; neighbours 5 Al at 3.04–3.13 Å, 7 Mo at 3.06–3.12 Å, 4 Hf at 3.21–3.27 Å
Al ×4; neighbours 4 Mo at 2.64–2.69 Å, 2 Al at 2.69 Å, 6 Hf at 3.04–3.15 Å
Al ×4; neighbours 4 Al at 2.57–2.69 Å, 2 Mo at 2.59–2.69 Å, 6 Hf at 3.10–3.12 Å
Mo ×2; neighbours 6 Al at 2.59–2.69 Å, 6 Hf at 3.09–3.12 Å
Mo ×4; neighbours 4 Mo at 2.55–2.71 Å, 2 Al at 2.67 Å, 6 Hf at 3.06–3.12 Å
Mo ×2; neighbours 4 Mo at 2.58–2.70 Å, 2 Al at 2.69 Å, 6 Hf at 3.08–3.12 Å
Volume 52.3 Å³ per formula unit, formation energy -1.00 eV per formula unit

---

### Al3Hf5N
Space group P6_3/mcm (No. 193), 18 atoms in the conventional cell
Cell: a = 8.033 Å, c = 5.650 Å
Hf ×4; neighbours 6 Al at 2.82 Å, 8 Hf at 2.83–3.50 Å
Hf ×6; neighbours 2 N at 2.30 Å, 5 Al at 2.82–3.17 Å, 10 Hf at 3.13–3.50 Å
Al ×6; neighbours 9 Hf at 2.82–3.17 Å
N ×2; neighbours 6 Hf at 2.30 Å
Volume 157.9 Å³ per formula unit, formation energy -6.65 eV per formula unit

---

### Na2AlHfP3O12
Space group Cc (No. 9), 76 atoms in the conventional cell
Cell: a = 15.027 Å, b = 8.593 Å, c = 8.770 Å, β = 124.17 °
Na ×4; neighbours 8 O at 2.29–2.65 Å
Na ×4; neighbours 6 O at 2.33–2.68 Å
Hf ×4; neighbours 6 O at 1.97–2.08 Å
Al ×4; neighbours 6 O at 1.86–1.98 Å
P ×4; neighbours 4 O at 1.52 Å
P ×4; neighbours 4 O at 1.51–1.56 Å
P ×4; neighbours 4 O at 1.51–1.55 Å
O ×4; neighbours 1 P at 1.52 Å, 1 Al at 1.92 Å, 1 Na at 2.64 Å
O ×4; neighbours 1 P at 1.51 Å, 1 Al at 1.86 Å
O ×4; neighbours 1 P at 1.53 Å, 1 Al at 1.98 Å, 1 Na at 2.40 Å
O ×4; neighbours 1 P at 1.53 Å, 1 Hf at 1.99 Å, 1 Na at 2.65 Å
O ×4; neighbours 1 P at 1.52 Å, 1 Hf at 1.97 Å
O ×4; neighbours 1 P at 1.53 Å, 1 Hf at 2.06 Å, 1 Na at 2.46 Å
O ×4; neighbours 1 P at 1.51 Å, 1 Al at 1.91 Å, 1 Na at 2.39 Å
O ×4; neighbours 1 P at 1.53 Å, 1 Al at 1.96 Å, 2 Na at 2.33–2.53 Å
O ×4; neighbours 1 P at 1.53 Å, 1 Al at 1.97 Å, 2 Na at 2.29–2.36 Å
O ×4; neighbours 1 P at 1.53 Å, 1 Hf at 2.02 Å, 1 Na at 2.63 Å
O ×4; neighbours 1 P at 1.56 Å, 1 Hf at 2.08 Å, 2 Na at 2.36–2.49 Å
O ×4; neighbours 1 P at 1.55 Å, 1 Hf at 2.08 Å, 2 Na at 2.43–2.68 Å
Volume 234.2 Å³ per formula unit, formation energy -55.67 eV per formula unit

---

### NaAl2Hf2P3S3O24
Space group P1 (No. 1), 105 atoms in the conventional cell
Cell: a = 8.486 Å, b = 8.498 Å, c = 21.659 Å, α = 89.80 °, β = 89.56 °, γ = 60.05 °
Na: neighbours 6 O at 2.29–2.73 Å
Hf: neighbours 6 O at 1.94–2.16 Å
Al: neighbours 6 O at 1.77–2.12 Å
P: neighbours 4 O at 1.50–1.56 Å
S: neighbours 4 O at 1.44–1.49 Å
O: neighbours 0 to 1 P at 1.50–1.56 Å, 0 to 1 Hf at 1.94–2.16 Å, 0 to 1 S at 1.44–1.49 Å, 0 to 1 Al at 1.77–2.12 Å, 0 to 1 Na at 2.29–2.73 Å
Volume 451.1 Å³ per formula unit, formation energy -91.14 eV per formula unit

---

### Na3Al2Hf2P5SO24
Space group P1 (No. 1), 111 atoms in the conventional cell
Cell: a = 8.542 Å, b = 8.550 Å, c = 21.746 Å, α = 89.85 °, β = 89.96 °, γ = 60.20 °
Na: neighbours 6 to 8 O at 2.29–3.03 Å
Hf: neighbours 6 O at 1.96–2.17 Å
Al: neighbours 6 O at 1.80–2.01 Å
P: neighbours 4 O at 1.50–1.56 Å
S: neighbours 4 O at 1.44–1.48 Å
O: neighbours 0 to 1 S at 1.44–1.48 Å, 0 to 1 Hf at 1.96–2.17 Å, 0 to 1 P at 1.50–1.56 Å, 0 to 2 Na at 2.29–3.03 Å, 0 to 1 Al at 1.80–2.01 Å
Volume 459.4 Å³ per formula unit, formation energy -105.24 eV per formula unit

---

### Na3AlHfSiP2O12
Space group Cc (No. 9), 240 atoms in the conventional cell
Cell: a = 15.240 Å, b = 8.764 Å, c = 21.662 Å, β = 90.03 °
Na ×4; neighbours 6 O at 2.31–2.66 Å
Na ×4; neighbours 6 O at 2.31–2.61 Å
Na ×4; neighbours 6 O at 2.29–2.73 Å
Na ×4; neighbours 8 O at 2.31–2.86 Å
Na ×4; neighbours 7 O at 2.35–2.73 Å
Na ×4; neighbours 8 O at 2.33–2.87 Å
Na ×4; neighbours 7 O at 2.29–2.74 Å
Na ×4; neighbours 8 O at 2.26–3.03 Å
Na ×4; neighbours 8 O at 2.34–2.99 Å
Hf ×4; neighbours 6 O at 1.97–2.14 Å
Hf ×4; neighbours 6 O at 1.98–2.14 Å
Hf ×4; neighbours 6 O at 1.96–2.11 Å
Al ×4; neighbours 6 O at 1.85–2.11 Å
Al ×4; neighbours 6 O at 1.85–2.10 Å
Al ×4; neighbours 6 O at 1.87–2.05 Å
Si ×4; neighbours 4 O at 1.61–1.66 Å
Si ×4; neighbours 4 O at 1.61–1.63 Å
Si ×4; neighbours 4 O at 1.61–1.63 Å
P ×4; neighbours 4 O at 1.52–1.54 Å
P ×4; neighbours 4 O at 1.51–1.53 Å
P ×4; neighbours 4 O at 1.52–1.54 Å
P ×4; neighbours 4 O at 1.52–1.55 Å
P ×4; neighbours 4 O at 1.51–1.54 Å
P ×4; neighbours 4 O at 1.52–1.56 Å
O ×4; neighbours 1 P at 1.53 Å, 1 Al at 2.06 Å, 2 Na at 2.60–2.86 Å
O ×4; neighbours 1 P at 1.51 Å, 1 Al at 1.86 Å
O ×4; neighbours 1 Si at 1.61 Å, 1 Al at 1.85 Å, 1 Na at 2.36 Å
O ×4; neighbours 1 Si at 1.62 Å, 1 Hf at 1.97 Å, 2 Na at 2.47–2.73 Å
O ×4; neighbours 1 P at 1.53 Å, 1 Hf at 1.98 Å
O ×4; neighbours 1 P at 1.54 Å, 1 Hf at 2.05 Å, 2 Na at 2.73–2.87 Å
O ×4; neighbours 1 P at 1.53 Å, 1 Al at 1.92 Å, 1 Na at 2.78 Å
O ×4; neighbours 1 Si at 1.62 Å, 1 Al at 1.85 Å, 2 Na at 2.39–2.74 Å
O ×4; neighbours 1 P at 1.52 Å, 1 Al at 1.96 Å, 1 Na at 2.41 Å
O ×4; neighbours 1 P at 1.53 Å, 1 Hf at 1.98 Å, 1 Na at 2.75 Å
O ×4; neighbours 1 Si at 1.61 Å, 1 Hf at 1.98 Å, 1 Na at 2.41 Å
O ×4; neighbours 1 P at 1.53 Å, 1 Hf at 2.05 Å, 1 Na at 2.61 Å
O ×4; neighbours 1 P at 1.51 Å, 1 Al at 1.90 Å, 1 Na at 2.99 Å
O ×4; neighbours 1 P at 1.52 Å, 1 Al at 1.94 Å, 1 Na at 2.55 Å
O ×4; neighbours 1 Si at 1.63 Å, 1 Al at 1.87 Å, 2 Na at 2.42–2.73 Å
O ×4; neighbours 1 Si at 1.63 Å, 1 Hf at 1.96 Å, 2 Na at 2.73–2.84 Å
O ×4; neighbours 1 P at 1.52 Å, 1 Hf at 2.00 Å, 1 Na at 3.03 Å
O ×4; neighbours 1 P at 1.53 Å, 1 Hf at 2.04 Å, 1 Na at 2.52 Å
O ×4; neighbours 1 Si at 1.61 Å, 1 Al at 1.86 Å, 2 Na at 2.26–2.37 Å
O ×4; neighbours 1 P at 1.52 Å, 1 Al at 1.97 Å, 2 Na at 2.31–2.46 Å
O ×4; neighbours 1 P at 1.53 Å, 1 Al at 2.11 Å, 3 Na at 2.34–2.55 Å
O ×4; neighbours 1 P at 1.54 Å, 1 Hf at 2.08 Å, 2 Na at 2.44–2.57 Å
O ×4; neighbours 1 Si at 1.63 Å, 1 Hf at 2.02 Å, 2 Na at 2.33–2.42 Å
O ×4; neighbours 1 P at 1.55 Å, 1 Hf at 2.14 Å, 3 Na at 2.47–2.66 Å
O ×4; neighbours 1 Si at 1.61 Å, 1 Al at 1.85 Å, 2 Na at 2.34–2.48 Å
O ×4; neighbours 1 P at 1.53 Å, 1 Al at 2.10 Å, 3 Na at 2.31–2.62 Å
O ×4; neighbours 1 P at 1.52 Å, 1 Al at 2.01 Å, 2 Na at 2.31–2.42 Å
O ×4; neighbours 1 P at 1.54 Å, 1 Hf at 2.06 Å, 2 Na at 2.44–2.61 Å
O ×4; neighbours 1 P at 1.56 Å, 1 Hf at 2.14 Å, 3 Na at 2.45–2.56 Å
O ×4; neighbours 1 Si at 1.62 Å, 1 Hf at 2.03 Å, 2 Na at 2.40–2.48 Å
O ×4; neighbours 1 P at 1.52 Å, 1 Al at 2.05 Å, 2 Na at 2.38–2.47 Å
O ×4; neighbours 1 Si at 1.63 Å, 1 Al at 1.90 Å, 3 Na at 2.29–2.47 Å
O ×4; neighbours 1 P at 1.52 Å, 1 Al at 2.01 Å, 2 Na at 2.29–2.38 Å
O ×4; neighbours 1 P at 1.54 Å, 1 Hf at 2.07 Å, 2 Na at 2.58–2.64 Å
O ×4; neighbours 1 P at 1.53 Å, 1 Hf at 2.11 Å, 2 Na at 2.41 Å
O ×4; neighbours 1 Si at 1.66 Å, 1 Hf at 2.04 Å, 3 Na at 2.35–2.73 Å
Volume 241.1 Å³ per formula unit, formation energy -58.88 eV per formula unit

## Crystal structures (±0.05 eV/atom)

### Na6Al4Hf4Si5S7O48
Space group P1 (No. 1), 222 atoms in the conventional cell
Cell: a = 8.695 Å, b = 14.815 Å, c = 22.186 Å, α = 88.69 °, β = 89.70 °, γ = 89.91 °
Na: neighbours 5 to 9 O at 2.26–3.02 Å
Hf: neighbours 6 O at 1.90–2.35 Å
Al: neighbours 4 to 6 O at 1.67–2.27 Å
Si: neighbours 4 O at 1.57–1.66 Å
S: neighbours 4 O at 1.42–1.51 Å
O: neighbours 0 to 1 S at 1.42–1.51 Å, 0 to 1 Al at 1.67–2.27 Å, 0 to 2 Na at 2.26–3.02 Å, 0 to 1 Hf at 1.90–2.35 Å, 0 to 1 Si at 1.57–1.66 Å
Volume 952.4 Å³ per formula unit, formation energy -2.589 eV/atom

---

### Na5Al3HfSi3S3O24
Space group P1 (No. 1), 117 atoms in the conventional cell
Cell: a = 8.648 Å, b = 8.686 Å, c = 21.827 Å, α = 87.91 °, β = 88.13 °, γ = 60.19 °
Na: neighbours 5 to 9 O at 2.16–3.04 Å
Hf: neighbours 6 O at 1.96–2.21 Å
Al: neighbours 4 to 6 O at 1.71–2.18 Å
Si: neighbours 4 O at 1.58–1.69 Å
S: neighbours 4 O at 1.43–1.51 Å
O: neighbours 0 to 1 S at 1.43–1.51 Å, 0 to 1 Al at 1.71–2.18 Å, 0 to 3 Na at 2.16–3.04 Å, 0 to 1 Si at 1.58–1.69 Å, 0 to 1 Hf at 1.96–2.21 Å
Volume 473.8 Å³ per formula unit, formation energy -2.602 eV/atom

---

### NaAlHfSiS2O12
Space group Cc (No. 9), 216 atoms in the conventional cell
Cell: a = 14.754 Å, b = 8.548 Å, c = 22.500 Å, β = 91.23 °
Na ×4 at 0.9267 0.0568 0.5104; neighbours 5 O at 2.24–2.51 Å
Na ×4 at 0.3860 0.1017 0.8427; neighbours 5 O at 2.25–2.80 Å
Na ×4 at 0.6077 0.0190 0.1711; neighbours 5 O at 2.29–2.93 Å
Hf ×4 at 0.4996 0.5058 0.3571; neighbours 6 O at 1.92–2.14 Å
Hf ×4 at 0.3434 0.9892 0.6919; neighbours 6 O at 1.92–2.18 Å
Hf ×4 at 0.6678 0.0135 0.0211; neighbours 6 O at 1.97–2.12 Å
Al ×4 at 0.5054 0.4874 0.6465; neighbours 6 O at 1.76–2.09 Å
Al ×4 at 0.3336 0.0357 0.9827; neighbours 6 O at 1.77–2.07 Å
Al ×4 at 0.6690 0.9968 0.3118; neighbours 6 O at 1.73–2.13 Å
Si ×4 at 0.5147 0.7861 0.2492; neighbours 4 O at 1.59–1.65 Å
Si ×4 at 0.4740 0.8262 0.5831; neighbours 4 O at 1.59–1.63 Å
Si ×4 at 0.8000 0.8521 0.9161; neighbours 4 O at 1.59–1.66 Å
S ×4 at 0.6420 0.3486 0.2477; neighbours 4 O at 1.46–1.47 Å
S ×4 at 0.8527 0.8822 0.2468; neighbours 4 O at 1.45–1.48 Å
S ×4 at 0.3433 0.2601 0.5824; neighbours 4 O at 1.45–1.48 Å
S ×4 at 0.1851 0.8572 0.5813; neighbours 4 O at 1.45–1.49 Å
S ×4 at 0.6815 0.2981 0.9157; neighbours 4 O at 1.45–1.48 Å
S ×4 at 0.5200 0.8819 0.9131; neighbours 4 O at 1.46–1.47 Å
O ×4 at 0.4912 0.6916 0.3093; neighbours 1 Si at 1.62 Å, 1 Hf at 1.92 Å, 1 Na at 2.48 Å
O ×4 at 0.1032 0.9255 0.2990; neighbours 1 S at 1.46 Å, 1 Hf at 2.14 Å
O ×4 at 0.4142 0.3799 0.2991; neighbours 1 S at 1.47 Å, 1 Hf at 2.09 Å
O ×4 at 0.5194 0.3193 0.6910; neighbours 1 Si at 1.59 Å, 1 Al at 1.76 Å
O ×4 at 0.8978 0.0591 0.6947; neighbours 1 S at 1.45 Å, 1 Al at 2.04 Å
O ×4 at 0.5910 0.6172 0.6926; neighbours 1 S at 1.46 Å, 1 Al at 1.96 Å
O ×4 at 0.3269 0.1900 0.6406; neighbours 1 S at 1.46 Å, 1 Hf at 2.08 Å
O ×4 at 0.4379 0.9144 0.6422; neighbours 1 Si at 1.63 Å, 1 Hf at 1.92 Å, 1 Na at 2.64 Å
O ×4 at 0.2415 0.8933 0.6336; neighbours 1 S at 1.46 Å, 1 Hf at 2.14 Å
O ×4 at 0.3611 0.8560 0.0371; neighbours 1 S at 1.45 Å, 1 Al at 2.00 Å
O ×4 at 0.2241 0.0797 0.0272; neighbours 1 S at 1.46 Å, 1 Al at 1.96 Å
O ×4 at 0.4089 0.1535 0.0257; neighbours 1 Si at 1.60 Å, 1 Al at 1.77 Å, 1 Na at 2.51 Å
O ×4 at 0.6432 0.1949 0.9618; neighbours 1 S at 1.48 Å, 1 Hf at 2.07 Å
O ×4 at 0.7733 0.9352 0.9780; neighbours 1 Si at 1.62 Å, 1 Hf at 1.97 Å, 1 Na at 2.36 Å
O ×4 at 0.5819 0.8881 0.9652; neighbours 1 S at 1.47 Å, 1 Hf at 2.07 Å
O ×4 at 0.6946 0.7883 0.3610; neighbours 1 S at 1.45 Å, 1 Al at 2.13 Å
O ×4 at 0.5562 0.0363 0.3615; neighbours 1 S at 1.47 Å, 1 Al at 2.05 Å, 1 Na at 2.80 Å
O ×4 at 0.7352 0.1043 0.3615; neighbours 1 Si at 1.59 Å, 1 Al at 1.73 Å
O ×4 at 0.1128 0.0767 0.4075; neighbours 1 S at 1.48 Å, 1 Hf at 2.09 Å
O ×4 at 0.5073 0.2847 0.4005; neighbours 1 S at 1.46 Å, 1 Hf at 2.13 Å
O ×4 at 0.9039 0.0790 0.4078; neighbours 1 Si at 1.66 Å, 1 Hf at 1.94 Å, 1 Na at 2.33 Å
O ×4 at 0.4186 0.3693 0.5870; neighbours 1 S at 1.45 Å, 1 Al at 2.09 Å, 1 Na at 2.36 Å
O ×4 at 0.4837 0.6441 0.5972; neighbours 1 Si at 1.59 Å, 1 Al at 1.76 Å, 1 Na at 2.24 Å
O ×4 at 0.0949 0.9213 0.5880; neighbours 1 S at 1.45 Å, 1 Al at 1.97 Å
O ×4 at 0.4289 0.0906 0.7461; neighbours 1 Si at 1.65 Å, 1 Hf at 1.94 Å, 1 Na at 2.28 Å
O ×4 at 0.3250 0.7829 0.7385; neighbours 1 S at 1.48 Å, 1 Hf at 2.07 Å
O ×4 at 0.2359 0.0955 0.7430; neighbours 1 S at 1.47 Å, 1 Hf at 2.18 Å
O ×4 at 0.2658 0.8664 0.9377; neighbours 1 S at 1.45 Å, 1 Al at 2.02 Å
O ×4 at 0.3065 0.1658 0.9236; neighbours 1 Si at 1.60 Å, 1 Al at 1.77 Å, 1 Na at 2.25 Å
O ×4 at 0.4337 0.9538 0.9273; neighbours 1 S at 1.46 Å, 1 Al at 2.07 Å, 1 Na at 2.38 Å
O ×4 at 0.7590 0.1537 0.0679; neighbours 1 S at 1.48 Å, 1 Hf at 2.07 Å
O ×4 at 0.6790 0.8163 0.0781; neighbours 1 S at 1.49 Å, 1 Hf at 2.12 Å, 1 Na at 2.93 Å
O ×4 at 0.5726 0.0920 0.0742; neighbours 1 Si at 1.63 Å, 1 Hf at 1.98 Å, 1 Na at 2.32 Å
O ×4 at 0.6053 0.8861 0.2596; neighbours 1 Si at 1.60 Å, 1 Al at 1.76 Å, 1 Na at 2.29 Å
O ×4 at 0.6403 0.1786 0.2561; neighbours 1 S at 1.47 Å, 1 Al at 2.03 Å, 1 Na at 2.39 Å
O ×4 at 0.7727 0.9752 0.2581; neighbours 1 S at 1.45 Å, 1 Al at 1.98 Å
Volume 236.4 Å³ per formula unit, formation energy -2.527 eV/atom

---

### Hf6NiAl2
Space group P-62m (No. 189), 9 atoms in the conventional cell
Cell: a = 7.810 Å, c = 3.308 Å
Hf ×3 at 0.2550 0.2550 0.5000; neighbours 2 Ni at 2.59 Å, 2 Al at 2.96 Å, 10 Hf at 3.17–3.45 Å
Hf ×3 at 0.6005 0.6005 0.0000; neighbours 4 Al at 2.90 Å, 1 Ni at 3.12 Å, 12 Hf at 3.17–4.13 Å
Al ×2 at 0.6667 0.3333 0.5000; neighbours 9 Hf at 2.90–2.96 Å
Ni ×1 at 0.0000 0.0000 0.0000; neighbours 9 Hf at 2.59–3.12 Å
Volume 174.7 Å³ per formula unit, formation energy -0.367 eV/atom
Same arrangement of atoms: Zr6CoSn2, Zr6NiSn2, Zr6NiAl2, Zr6NiGa2